Lowest-energy products of mixtures of solids, 0 K (computed, machine-learned potential)

3 TlBr3 + 2 Rh → 2 RhBr3 + 3 TlBr   -3.02 ± 0.3 eV
3 NiS + 2 Y → 3 Ni + Y2S3   -9.33 ± 0.3 eV
AcBr3 + FeBr3: no products of lower energy found
EuO + La2O3: no products of lower energy found